Solid-state reactions, energies at 0 K (computed, machine-learned potential)

Cd3N2 + 2 YI3 -> 3 CdI2 + 2 YN   -78 ± 10 kcal/mol
4 RbF + HfI4 -> 4 RbI + HfF4   -131 ± 2 kcal/mol
3 RbF + AlBr3 -> 3 RbBr + AlF3   -122 ± 1.7 kcal/mol
Nd2Se3 + Lu2Te3 -> Nd2Te3 + Lu2Se3   -7 ± 7 kcal/mol
3 Li2O + Gd2S3 -> 3 Li2S + Gd2O3   -53 ± 7 kcal/mol
MgTe + CaO -> MgO + CaTe   -30 ± 3 kcal/mol

* * *

Y2O3 + Lu2Se3 = Y2Se3 + Lu2O3   −31 ± 30 kJ/mol
Y2Te3 + Gd2Se3 = Y2Se3 + Gd2Te3   6 ± 30 kJ/mol
6 LiBr + Zn3N2 = 2 Li3N + 3 ZnBr2   794 ± 60 kJ/mol
ZnBr2 + CdF2 = ZnF2 + CdBr2   −52 ± 4 kJ/mol
3 K2S + 2 GaF3 = 6 KF + Ga2S3   −468 ± 40 kJ/mol
Ag3N + GaI3 = 3 AgI + GaN   −413 ± 30 kJ/mol
3 BeO + 2 LaF3 = 3 BeF2 + La2O3   384 ± 20 kJ/mol
Li3N + GaF3 = 3 LiF + GaN   −688 ± 30 kJ/mol
2 Mg3N2 + 3 HfI4 = 6 MgI2 + Hf3N4   −1032 ± 80 kJ/mol
3 Li2S + Lu2Te3 = 3 Li2Te + Lu2S3   −69 ± 40 kJ/mol

* * *

2 Ag3N + 3 BeSe ⟶ 3 Ag2Se + Be3N2   -7.80 ± 0.5 eV
Na2S + CaF2 ⟶ 2 NaF + CaS   -0.24 ± 0.14 eV
3 BaO + 2 ScBr3 ⟶ 3 BaBr2 + Sc2O3   -11.24 ± 0.2 eV
2 Zn3N2 + 3 ZrSe2 ⟶ 6 ZnSe + Zr3N4   -8.69 ± 0.6 eV
6 LiI + La2O3 ⟶ 3 Li2O + 2 LaI3   2.85 ± 0.3 eV
3 Li2O + 2 AlF3 ⟶ 6 LiF + Al2O3   -5.92 ± 0.3 eV
ZrBr4 + HfS2 ⟶ ZrS2 + HfBr4   -0.01 ± 0.18 eV
CaF2 + BaO ⟶ CaO + BaF2   -0.66 ± 0.08 eV